Relaxed crystal structure (calculated, from a machine-learned potential, ±1.2 kcal/mol per atom)

Mg2MnAs2
Space group P3m1 (No. 156), 5 atoms in the conventional cell
Cell: a = 4.213 Å, c = 6.666 Å
Mg ×1 at 0.6667 0.3333 0.9989
Mg ×1 at 0.3333 0.6667 0.3628
Mn ×1 at 0.0000 0.0000 0.6379
As ×1 at 0.3333 0.6667 0.7673
As ×1 at 0.0000 0.0000 0.2332
Volume 102.5 Å³ per formula unit, formation energy -72 kcal/mol